Crystal structures (computed, from a machine-learned potential, ±0.05 eV/atom)

### DyCl3O6
Space group P-1 (No. 2), 20 atoms in the conventional cell
Cell: a = 5.221 Å, b = 8.225 Å, c = 9.728 Å, α = 87.59 °, β = 83.81 °, γ = 86.00 °
Dy ×2 at 0.0105 0.7104 0.9123
Cl ×2 at 0.2745 0.9894 0.1375
Cl ×2 at 0.6763 0.6483 0.2245
Cl ×2 at 0.5436 0.7257 0.6603
O ×2 at 0.1805 0.4488 0.9140
O ×2 at 0.8089 0.1540 0.9542
O ×2 at 0.9794 0.9408 0.4717
O ×2 at 0.0505 0.5651 0.4939
O ×2 at 0.6900 0.6634 0.7859
O ×2 at 0.2557 0.7666 0.7137
Volume 207.0 Å³ per formula unit, formation energy −0.838 eV/atom

### NaBa4B3N6
Space group Im-3m (No. 229), 28 atoms in the conventional cell
Cell: a = 7.875 Å
Ba ×8 at 0.7500 0.2500 0.7500
Na ×2 at 0.0000 0.0000 0.0000
B ×6 at 0.0000 0.0000 0.5000
N ×12 at 0.0000 0.6713 0.0000
Volume 244.2 Å³ per formula unit, formation energy −1.123 eV/atom

* * *

Crystal structures (±5 kJ/mol per atom)

### LiBaAl3H2P2O14
Space group Cm (No. 8), 46 atoms in the conventional cell
Cell: a = 12.761 Å, b = 6.373 Å, c = 7.761 Å, β = 123.87 °
Ba ×2 at 0.0351 0.0000 0.0139; neighbours 11 O at 2.66–3.49 Å
Li ×2 at 0.7218 0.0000 0.7926; neighbours 4 O at 1.76–2.25 Å
Al ×2 at 0.5049 0.5000 0.5084; neighbours 6 O at 1.82–1.89 Å
Al ×4 at 0.2583 0.7542 0.5143; neighbours 6 O at 1.83–1.91 Å
P ×2 at 0.2255 0.5000 0.1532; neighbours 4 O at 1.49–1.55 Å
P ×2 at 0.7878 0.5000 0.8824; neighbours 4 O at 1.48–1.58 Å
H ×2 at 0.5950 0.0000 0.3994; neighbours 1 O at 0.97 Å
H ×2 at 0.3371 0.0000 0.3801; neighbours 1 O at 0.97 Å
O ×2 at 0.6442 0.0000 0.9220; neighbours 1 P at 1.49 Å, 1 Li at 1.76 Å
O ×2 at 0.3617 0.0000 0.1124; neighbours 1 P at 1.48 Å
O ×2 at 0.3677 0.5000 0.2409; neighbours 1 P at 1.54 Å, 1 Al at 1.82 Å, 1 Ba at 3.44 Å
O ×2 at 0.6424 0.5000 0.7807; neighbours 1 P at 1.56 Å, 1 Al at 1.85 Å, 1 Ba at 2.81 Å
O ×4 at 0.1965 0.3049 0.2387; neighbours 1 P at 1.55 Å, 1 Al at 1.86 Å, 1 Ba at 2.66 Å
O ×4 at 0.8147 0.3002 0.7929; neighbours 1 P at 1.58 Å, 1 Al at 1.88 Å, 1 Li at 2.25 Å, 1 Ba at 3.02 Å
O ×2 at 0.6813 0.0000 0.5204; neighbours 1 H at 0.97 Å, 1 Li at 1.87 Å, 2 Al at 1.91 Å
O ×2 at 0.3249 0.0000 0.4927; neighbours 1 H at 0.97 Å, 2 Al at 1.83 Å, 1 Ba at 3.49 Å
O ×4 at 0.5985 0.3816 0.4144; neighbours 1 O at 1.51 Å, 2 Al at 1.87–1.91 Å, 1 Ba at 2.84 Å
O ×4 at 0.4137 0.3816 0.6095; neighbours 1 O at 1.51 Å, 2 Al at 1.89 Å, 1 Ba at 2.72 Å
Volume 262.0 Å³ per formula unit, formation energy -5547 kJ/mol

---

### RbAcTe2
Space group Fm-3m (No. 225), 16 atoms in the conventional cell
Cell: a = 8.180 Å
Rb ×4 at 0.5000 0.5000 0.5000; neighbours 8 Te at 3.54 Å, 6 Ac at 4.09 Å
Ac ×4 at 0.0000 0.0000 0.0000; neighbours 8 Te at 3.54 Å, 6 Rb at 4.09 Å
Te ×8 at 0.7500 0.2500 0.2500; neighbours 4 Ac at 3.54 Å, 4 Rb at 3.54 Å
Volume 136.9 Å³ per formula unit, formation energy -584 kJ/mol

---

### K2NaRuF6
Space group I4/mmm (No. 139), 20 atoms in the conventional cell
Cell: a = 5.857 Å, c = 8.418 Å
K ×4 at 0.0000 0.5000 0.2500; neighbours 12 F at 2.93–2.95 Å
Na ×2 at 0.5000 0.5000 0.0000; neighbours 6 F at 2.18 Å
Ru ×2 at 0.0000 0.0000 0.0000; neighbours 6 F at 1.96–2.02 Å
F ×8 at 0.2631 0.7369 0.5000; neighbours 1 Ru at 1.96 Å, 1 Na at 2.18 Å, 4 K at 2.95 Å
F ×4 at 0.0000 0.0000 0.2397; neighbours 1 Ru at 2.02 Å, 1 Na at 2.19 Å, 4 K at 2.93 Å
Volume 144.4 Å³ per formula unit, formation energy -2496 kJ/mol